# Relaxed crystal structures (computed, from a machine-learned potential, ±5 kJ/mol per atom)

CrN2
Space group C2 (No. 5), 24 atoms in the conventional cell
Cell: a = 9.526 Å, b = 7.537 Å, c = 5.052 Å, β = 90.28 °
Cr ×4 at 0.6440 0.7049 0.8800; neighbours 4 N at 1.68–1.83 Å
Cr ×4 at 0.3538 0.2927 0.3828; neighbours 4 N at 1.65–1.79 Å
N ×4 at 0.7268 0.8184 0.6406; neighbours 2 Cr at 1.68–1.79 Å
N ×4 at 0.2766 0.1816 0.1418; neighbours 2 Cr at 1.65–1.83 Å
N ×4 at 0.1041 0.0011 0.7577; neighbours 2 Cr at 1.70–1.77 Å
N ×2 at 0.5000 0.1792 0.5000; neighbours 2 Cr at 1.74 Å
N ×2 at 0.5000 0.8221 0.0000; neighbours 2 Cr at 1.74 Å
Volume 45.3 Å³ per formula unit, formation energy 158 kJ/mol

Cr3N2
Space group C2/m (No. 12), 30 atoms in the conventional cell
Cell: a = 13.507 Å, b = 2.744 Å, c = 7.592 Å, β = 102.74 °
Cr ×4 at 0.1298 0.0000 0.2663; neighbours 5 N at 2.04–2.07 Å, 2 Cr at 2.55–2.59 Å
Cr ×4 at 0.3320 0.5000 0.0531; neighbours 4 N at 1.96–2.04 Å, 3 Cr at 2.58 Å
Cr ×4 at 0.3021 0.5000 0.3921; neighbours 3 N at 1.98–2.00 Å, 3 Cr at 2.55–2.61 Å
Cr ×4 at 0.4575 0.0000 0.3392; neighbours 4 N at 1.92–2.08 Å, 3 Cr at 2.46–2.61 Å
Cr ×2 at 0.0000 0.5000 0.0000; neighbours 4 N at 1.97 Å
N ×4 at 0.1115 0.5000 0.4615; neighbours 6 Cr at 1.94–2.08 Å
N ×4 at 0.2081 0.5000 0.1487; neighbours 6 Cr at 1.97–2.05 Å
N ×4 at 0.4762 0.5000 0.1717; neighbours 6 Cr at 1.92–2.04 Å
Volume 45.7 Å³ per formula unit, formation energy −177 kJ/mol


# Relaxed crystal structures (±0.05 eV per atom)

### CrN2
Space group Cmc2_1 (No. 36), 72 atoms in the conventional cell
Cell: a = 9.785 Å, b = 14.780 Å, c = 7.331 Å
Cr ×4 at 0.0000 0.8706 0.9914; neighbours 7 N at 1.68–2.38 Å
Cr ×8 at 0.1811 0.7463 0.8775; neighbours 5 N at 1.77–2.02 Å, 1 Cr at 2.57 Å
Cr ×4 at 0.0000 0.0103 0.2273; neighbours 5 N at 1.83–2.46 Å
Cr ×8 at 0.8475 0.1302 0.0148; neighbours 5 N at 1.62–2.24 Å, 1 Cr at 2.57 Å
N ×8 at 0.2647 0.1171 0.8552; neighbours 2 Cr at 1.62–1.99 Å
N ×4 at 0.0000 0.8442 0.2149; neighbours 1 N at 1.23 Å, 2 Cr at 1.68–2.46 Å
N ×8 at 0.1899 0.8808 0.9107; neighbours 1 N at 1.27 Å, 2 Cr at 1.96–2.00 Å
N ×4 at 0.0000 0.7467 0.8911; neighbours 3 Cr at 1.77–1.97 Å
N ×8 at 0.8433 0.0778 0.2660; neighbours 1 N at 1.27 Å, 3 Cr at 1.85–2.38 Å
N ×4 at 0.0000 0.1861 0.8710; neighbours 1 N at 1.23 Å, 2 Cr at 2.00 Å
N ×8 at 0.2168 0.2295 0.1138; neighbours 3 Cr at 1.75–2.02 Å
N ×4 at 0.0000 0.9817 0.4786; neighbours 5 Cr at 1.83–2.24 Å
Volume 44.2 Å³ per formula unit, formation energy 1.19 eV per formula unit

---

### CrN2
Space group P1 (No. 1), 12 atoms in the conventional cell
Cell: a = 5.321 Å, b = 5.332 Å, c = 7.224 Å, α = 98.36 °, β = 93.44 °, γ = 94.45 °
Cr ×1 at 0.9757 0.9537 0.7660; neighbours 4 N at 1.65–1.90 Å
Cr ×1 at 0.0219 0.0431 0.2401; neighbours 4 N at 1.63–1.90 Å
Cr ×1 at 0.7867 0.5900 0.4837; neighbours 5 N at 1.65–2.36 Å
Cr ×1 at 0.4664 0.1647 0.5124; neighbours 5 N at 1.62–2.60 Å
N ×1 at 0.4868 0.5149 0.5272; neighbours 2 Cr at 1.67–1.85 Å
N ×1 at 0.9572 0.0575 0.0096; neighbours 2 Cr at 1.69–1.78 Å
N ×1 at 0.7330 0.0077 0.6279; neighbours 3 Cr at 1.65–2.36 Å
N ×1 at 0.8811 0.3221 0.3773; neighbours 3 Cr at 1.65–2.60 Å
N ×1 at 0.9930 0.6430 0.7121; neighbours 2 Cr at 1.66–1.90 Å
N ×1 at 0.3539 0.0302 0.2922; neighbours 2 Cr at 1.70–1.79 Å
N ×1 at 0.8598 0.7975 0.2958; neighbours 2 Cr at 1.63–1.91 Å
N ×1 at 0.2526 0.1075 0.6557; neighbours 2 Cr at 1.62–1.90 Å
Volume 50.4 Å³ per formula unit, formation energy 1.65 eV per formula unit

---

### Cr3N4
Space group P31c (No. 159), 28 atoms in the conventional cell
Cell: a = 8.171 Å, c = 6.044 Å
Cr ×6 at 0.5771 0.0844 0.7972; neighbours 4 N at 1.83–1.86 Å
Cr ×6 at 0.0843 0.2549 0.0158; neighbours 4 N at 1.84 Å
N ×6 at 0.0479 0.6559 0.0259; neighbours 3 Cr at 1.84 Å
N ×6 at 0.9905 0.3133 0.7694; neighbours 3 Cr at 1.84–1.86 Å
N ×2 at 0.0000 0.0000 0.0241; neighbours 3 Cr at 1.84 Å
N ×2 at 0.3333 0.6667 0.3654; neighbours 3 Cr at 1.83 Å
Volume 87.4 Å³ per formula unit, formation energy -0.48 eV per formula unit
Same arrangement of atoms: C3N4, Ge3N4, Si3N4, Ti3N4